AX (Pnma), volume per formula unit in Å³ (calculated, from a machine-learned potential, ±2%)

A \ X  Ni    Pd    Pt
Tb           43.8  43.5
Dy     39.2        42.9
Ho     38.7  42.6  42.4
Er     38.3        42.0
Tm     38.0        41.6
Yb           43.1  41.8
Lu     37.3        40.7

* * *

Ba2AXO6 (Fm-3m), formation energy in eV per formula unit (±0.03 eV per atom)

A \ X,Nb,Mo,Ru
Er,-34.60,-31.03,-27.50
Yb,-34.05,-30.47,-26.88
Lu,-34.70,-31.12,-27.52

* * *

MgA2X (Fm-3m), volume per formula unit in Å³ (±2%)

| A \ X | Al | In | Tl |
| --- | --- | --- | --- |
| Pm | 103.2 |  | 110.8 |
| Dy |  | 103.0 | 104.2 |
| Er | 94.3 | 100.7 | 102.2 |

* * *

A4X6O (P6_3mc), formation energy in eV per formula unit (±0.03 eV per atom)

| A \ X | Cl | Br | I |
| --- | --- | --- | --- |
| Ca | -31.72 |  | -22.62 |
| Sr | -32.70 | -28.85 | -24.26 |
| Ba | -33.27 | -29.74 | -25.54 |

* * *

A7XN6 (Pbcn), distance from A to its nearest neighbours in Å

| A \ X | Si | Ge | Sn |
| --- | --- | --- | --- |
| Ca | 2.34 | 2.31 |  |
| Sr | 2.51 | 2.48 | 2.44 |
| Ba |  | 2.61 | 2.57 |

* * *

AX2Ge2 (I4/mmm), formation energy in kJ/mol (±5 kJ/mol per atom)

A \ X  Ni    Pd    Pt
La           -446  -432
Ce     -386  -451  -436
Pr     -378  -449
Nd     -377  -446  -433
Sm     -375  -440
Gd     -371  -432
Tb     -372  -430
Dy     -371  -427